## Relaxed crystal structures (calculated, machine-learned potential, ±0.9 kcal/mol per atom)

### NiTeSe
Space group P3m1 (No. 156), 3 atoms in the conventional cell
Cell: a = 3.705 Å, c = 4.998 Å
Ni ×1 at 0.0000 0.0000 0.0144; neighbours 3 Se at 2.44 Å, 3 Te at 2.55 Å
Te ×1 at 0.6667 0.3333 0.7383; neighbours 3 Ni at 2.55 Å
Se ×1 at 0.3333 0.6667 0.2473; neighbours 3 Ni at 2.44 Å
Volume 59.4 Å³ per formula unit, formation energy -23 kcal/mol

### TlNi2Se2
Space group I4/mmm (No. 139), 10 atoms in the conventional cell
Cell: a = 3.832 Å, c = 13.363 Å
Tl ×2 at 0.0000 0.0000 0.0000; neighbours 8 Se at 3.33 Å
Ni ×4 at 0.0000 0.5000 0.2500; neighbours 4 Se at 2.38 Å
Se ×4 at 0.5000 0.5000 0.1448; neighbours 4 Ni at 2.38 Å, 4 Tl at 3.33 Å
Volume 98.1 Å³ per formula unit, formation energy -39 kcal/mol

### Tl2NiSe2
Space group Cmmm (No. 65), 10 atoms in the conventional cell
Cell: a = 7.321 Å, b = 9.028 Å, c = 3.539 Å
Tl ×4 at 0.0000 0.8030 0.5000; neighbours 8 Se at 3.27–3.61 Å
Ni ×2 at 0.5000 0.0000 0.5000; neighbours 4 Se at 2.36 Å
Se ×4 at 0.7135 0.0000 0.0000; neighbours 2 Ni at 2.36 Å, 8 Tl at 3.27–3.61 Å
Volume 117.0 Å³ per formula unit, formation energy -41 kcal/mol

### NiU8Se17
Space group C2/m (No. 12), 52 atoms in the conventional cell
Cell: a = 13.834 Å, b = 8.716 Å, c = 10.843 Å, β = 101.86 °
U ×8 at 0.5609 0.2568 0.2042; neighbours 8 Se at 2.86–3.06 Å
U ×4 at 0.2018 0.0000 0.9546; neighbours 8 Se at 2.86–2.93 Å
U ×4 at 0.6814 0.0000 0.5187; neighbours 8 Se at 2.82–3.09 Å
Ni ×2 at 0.0000 0.0000 0.5000; neighbours 6 Se at 2.40–2.54 Å
Se ×8 at 0.6270 0.1932 0.9658; neighbours 4 U at 2.88–2.97 Å
Se ×8 at 0.6344 0.3124 0.4730; neighbours 1 Ni at 2.54 Å, 3 U at 2.82–3.01 Å
Se ×4 at 0.2130 0.0000 0.2211; neighbours 4 U at 2.86–2.97 Å
Se ×4 at 0.0548 0.0000 0.7247; neighbours 1 Ni at 2.40 Å, 3 U at 2.86–2.88 Å
Se ×4 at 0.3003 0.0000 0.7444; neighbours 4 U at 2.89–2.93 Å
Se ×4 at 0.5200 0.0000 0.6683; neighbours 4 U at 2.97–3.09 Å
Se ×2 at 0.0000 0.0000 0.0000; neighbours 6 U at 2.93–3.06 Å
Volume 639.7 Å³ per formula unit, formation energy -890 kcal/mol

---

## Mixtures of solids and their lowest-energy products at 0 K

NiSe + Dy2Se3: no products of lower energy found
K2Se + Pu: no products of lower energy found